# CuLSe2 (P2_1/c), L = La, Ce, Pr, Nd, Sm, Gd and Tb (computed, ±0.03 eV/atom)

- CuLaSe2: a 6.796 Å, b 7.551 Å, c 7.170 Å, β 97.6 °, volume per formula unit 91.2 Å³, formation energy -1.572 eV/atom
- CuCeSe2: a 6.728 Å, b 7.486 Å, c 7.125 Å, β 97.4 °, volume per formula unit 89.0 Å³, formation energy -1.546 eV/atom
- CuPrSe2: a 6.690 Å, b 7.439 Å, c 7.097 Å, β 97.3 °, volume per formula unit 87.6 Å³, formation energy -1.519 eV/atom
- CuNdSe2: a 6.672 Å, b 7.405 Å, c 7.075 Å, β 97.3 °, volume per formula unit 86.7 Å³, formation energy -1.515 eV/atom
- CuSmSe2: a 6.648 Å, b 7.347 Å, c 7.038 Å, β 97.2 °, volume per formula unit 85.3 Å³, formation energy -1.489 eV/atom
- CuGdSe2: a 6.602 Å, b 7.302 Å, c 7.010 Å, β 96.9 °, volume per formula unit 83.9 Å³, formation energy -1.471 eV/atom
- CuTbSe2: a 6.584 Å, b 7.271 Å, c 6.991 Å, β 96.9 °, volume per formula unit 83.1 Å³, formation energy -1.474 eV/atom


# CuA2O4 (Cmce), A = Gd, Dy, Ho and Er (±0.03 eV per atom)

| compound | a (Å) | b (Å) | c (Å) | A–O distance (Å) | formation energy (eV per formula unit) |
| --- | --- | --- | --- | --- | --- |
| CuGd2O4 | 11.774 | 5.487 | 5.486 | 2.25 | -20.83 |
| CuDy2O4 | 11.634 | 5.461 | 5.459 | 2.22 | -21.11 |
| CuHo2O4 | 11.595 | 5.445 | 5.442 | 2.21 | -21.21 |
| CuEr2O4 | 11.552 | 5.435 | 5.431 | 2.20 | -21.29 |


# CuGd3RSe7 (P6_3), R = Si, Ge and Sn (±3 kJ/mol per atom)

compound,a (Å),c (Å),volume per formula unit (Å³),R–Se distance (Å),formation energy (kJ/mol)
CuGd3SiSe7,10.337,5.905,273.2,2.23,-1812
CuGd3GeSe7,10.333,5.972,276.1,2.31,-1750
CuGd3SnSe7,10.287,6.204,284.3,2.48,-1750